Li2CrO2 polymorphs (computed, from a machine-learned potential, ±7 meV/atom)

a) C2/m, 47.2 Å³ per formula unit, relative energy 59 meV/atom
   Li: 4 O at 1.96 Å
   Cr: 4 O at 2.03 Å
   O: 4 Li at 1.96 Å, 2 Cr at 2.03 Å

b) Immm, 50.1 Å³ per formula unit, relative energy 0 meV/atom
   Li: 4 O at 1.93–1.97 Å
   Cr: 4 O at 2.00 Å
   O: 4 Li at 1.93–1.97 Å, 2 Cr at 2.00 Å

c) Cmc2_1, 51.0 Å³ per formula unit, relative energy 89 meV/atom
   Li: 3 O at 1.88 Å
   Li: 4 O at 1.93–2.11 Å
   Cr: 4 O at 2.00–2.03 Å
   O: 3 Li at 1.88–1.93 Å, 2 Cr at 2.00 Å
   O: 4 Li at 1.89–2.11 Å, 2 Cr at 2.03 Å

* * *

MgCrO9 polymorphs (±1.7 kcal/mol)

a) P1, 179.3 Å³ per formula unit, relative energy 0.0 kcal/mol
   Mg: 5 to 6 O at 1.92–2.50 Å
   Cr: 5 O at 1.58–2.52 Å
   O: 0 to 1 Cr at 1.58–2.52 Å, 0 to 1 Mg at 1.92–2.50 Å, 0 to 1 O at 1.20–1.49 Å
b) P1, 148.5 Å³ per formula unit, relative energy 18.1 kcal/mol
   Mg: 6 O at 1.98–2.50 Å
   Cr: 4 O at 1.58–1.88 Å
   O: 0 to 1 Cr at 1.58–1.88 Å, 0 to 2 Mg at 1.98–2.50 Å, 0 to 2 O at 1.26–1.54 Å